## Crystal structures (computed, from a machine-learned potential, ±0.05 eV/atom)

VW3
Space group Fm-3m (No. 225), 16 atoms in the conventional cell
Cell: a = 6.240 Å
V ×4 at 0.5000 0.5000 0.5000; neighbours 14 W at 2.70–3.12 Å
W ×8 at 0.7500 0.2500 0.2500; neighbours 10 W at 2.70–3.12 Å, 4 V at 2.70 Å
W ×4 at 0.5000 0.0000 0.5000; neighbours 8 W at 2.70 Å, 6 V at 3.12 Å
Volume 60.7 Å³ per formula unit, formation energy -0.065 eV/atom
Same arrangement of atoms: Sr3Pa, NaTc3, MgRe3, MgNb3

VW
Space group Cmmm (No. 65), 4 atoms in the conventional cell
Cell: a = 3.086 Å, b = 4.419 Å, c = 4.306 Å
V ×2 at 0.5000 0.0000 0.0000; neighbours 8 W at 2.65–3.09 Å, 6 V at 2.69–3.09 Å
W ×2 at 0.0000 0.0000 0.5000; neighbours 8 V at 2.65–3.09 Å, 6 W at 2.69–3.09 Å
Volume 29.4 Å³ per formula unit, formation energy -0.048 eV/atom

ZrVW
Space group Imma (No. 74), 12 atoms in the conventional cell
Cell: a = 5.277 Å, b = 5.320 Å, c = 7.455 Å
Zr ×4 at 0.0000 0.2500 0.8751; neighbours 6 W at 3.09–3.11 Å, 6 V at 3.10 Å, 4 Zr at 3.23–3.25 Å
V ×4 at 0.5000 0.0000 0.0000; neighbours 4 W at 2.64 Å, 2 V at 2.66 Å, 6 Zr at 3.10 Å
W ×4 at 0.2500 0.7500 0.7500; neighbours 2 W at 2.64 Å, 4 V at 2.64 Å, 6 Zr at 3.09–3.11 Å
Volume 52.3 Å³ per formula unit, formation energy -0.064 eV/atom

V4Zn5
Space group I4/mmm (No. 139), 18 atoms in the conventional cell
Cell: a = 8.849 Å, c = 3.212 Å
V ×8 at 0.6582 0.0000 0.0000; neighbours 7 V at 2.55–3.21 Å, 7 Zn at 2.67–3.02 Å
Zn ×2 at 0.0000 0.0000 0.0000; neighbours 8 Zn at 2.66 Å, 4 V at 3.02 Å
Zn ×8 at 0.1696 0.8304 0.5000; neighbours 6 Zn at 2.57–3.00 Å, 6 V at 2.67–2.93 Å
Volume 125.7 Å³ per formula unit, formation energy -0.063 eV/atom

VZn3
Space group Pm-3m (No. 221), 4 atoms in the conventional cell
Cell: a = 3.823 Å
V ×1 at 0.0000 0.0000 0.0000; neighbours 12 Zn at 2.70 Å, 6 V at 3.82 Å
Zn ×3 at 0.0000 0.5000 0.5000; neighbours 8 Zn at 2.70 Å, 4 V at 2.70 Å
Volume 55.9 Å³ per formula unit, formation energy -0.075 eV/atom
Same arrangement of atoms: PaIn3, YbIn3, DyGa3, TbPt3

W
Space group P-1 (No. 2), 20 atoms in the conventional cell
Cell: a = 2.730 Å, b = 9.303 Å, c = 13.319 Å, α = 103.82 °, β = 90.01 °, γ = 95.61 °
W ×2 at 0.2162 0.6429 0.0239; neighbours 14 W at 2.72–3.16 Å
W ×2 at 0.6416 0.9288 0.0717; neighbours 14 W at 2.72–3.16 Å
W ×2 at 0.0701 0.2156 0.1210; neighbours 14 W at 2.72–3.16 Å
W ×2 at 0.5005 0.5003 0.1682; neighbours 14 W at 2.72–3.18 Å
W ×2 at 0.9319 0.7850 0.2161; neighbours 14 W at 2.72–3.16 Å
W ×2 at 0.3590 0.0722 0.2630; neighbours 14 W at 2.72–3.19 Å
W ×2 at 0.7730 0.3605 0.3143; neighbours 12 W at 2.70–3.19 Å
W ×2 at 0.2284 0.6403 0.3607; neighbours 12 W at 2.69–3.19 Å
W ×2 at 0.6454 0.9295 0.4056; neighbours 14 W at 2.70–3.19 Å
W ×2 at 0.0869 0.2189 0.4535; neighbours 12 W at 2.69–3.18 Å
Volume 16.3 Å³ per formula unit, formation energy 0.186 eV/atom